Crystal structure (computed, machine-learned potential, ±3 kJ/mol per atom)

### Mn6O5F7
Space group P1 (No. 1), 18 atoms in the conventional cell
Cell: a = 5.507 Å, b = 5.639 Å, c = 7.091 Å, α = 74.22 °, β = 74.28 °, γ = 73.00 °
Mn ×1; neighbours 2 O at 1.82–1.87 Å, 4 F at 1.94–2.20 Å
Mn ×1; neighbours 3 O at 1.87–1.98 Å, 3 F at 2.00–2.13 Å
Mn ×1; neighbours 3 O at 2.04–2.08 Å, 3 F at 2.07–2.24 Å
Mn ×1; neighbours 3 O at 1.85–1.98 Å, 3 F at 2.01–2.27 Å
Mn ×1; neighbours 2 O at 1.84–1.90 Å, 4 F at 1.91–2.16 Å
Mn ×1; neighbours 2 O at 1.88–1.91 Å, 4 F at 1.96–2.08 Å
O ×1; neighbours 3 Mn at 1.87–1.93 Å
O ×1; neighbours 3 Mn at 1.91–1.98 Å
O ×1; neighbours 3 Mn at 1.82–2.08 Å
O ×1; neighbours 3 Mn at 1.87–2.04 Å
O ×1; neighbours 3 Mn at 1.84–2.04 Å
F ×1; neighbours 3 Mn at 2.04–2.14 Å
F ×1; neighbours 3 Mn at 1.91–2.22 Å
F ×1; neighbours 3 Mn at 1.94–2.24 Å
F ×1; neighbours 3 Mn at 1.94–2.13 Å
F ×1; neighbours 3 Mn at 2.00–2.16 Å
F ×1; neighbours 3 Mn at 1.98–2.27 Å
F ×1; neighbours 3 Mn at 2.01–2.20 Å
Volume 198.2 Å³ per formula unit, formation energy -4194 kJ/mol

Crystal structures (±0.03 eV per atom)

Li7V3P8O29
Space group P1 (No. 1), 94 atoms in the conventional cell
Cell: a = 9.643 Å, b = 9.645 Å, c = 13.660 Å, α = 90.04 °, β = 90.13 °, γ = 119.98 °
Li: neighbours 4 to 5 O at 1.85–2.34 Å
V: neighbours 6 O at 1.80–2.04 Å
P: neighbours 4 O at 1.48–1.61 Å
O: neighbours 1 to 2 P at 1.48–1.61 Å, 0 to 2 Li at 1.85–2.34 Å, 0 to 1 V at 1.80–2.04 Å
Volume 550.2 Å³ per formula unit, formation energy -121.17 eV per formula unit

NaDyFe4O12
Space group P1 (No. 1), 18 atoms in the conventional cell
Cell: a = 5.270 Å, b = 5.577 Å, c = 7.031 Å, α = 89.42 °, β = 89.38 °, γ = 79.22 °
Na ×1 at 0.0616 0.9609 0.5022; neighbours 8 O at 2.23–3.01 Å
Dy ×1 at 0.4729 0.5906 0.0014; neighbours 9 O at 2.29–3.17 Å
Fe ×1 at 0.0005 0.5049 0.2637; neighbours 6 O at 1.69–2.17 Å
Fe ×1 at 0.0134 0.5058 0.7472; neighbours 6 O at 1.69–2.24 Å
Fe ×1 at 0.5397 0.0613 0.7573; neighbours 5 O at 1.69–1.90 Å
Fe ×1 at 0.5499 0.0611 0.2590; neighbours 5 O at 1.71–2.01 Å
O ×1 at 0.2335 0.6742 0.2818; neighbours 1 Fe at 1.69 Å, 1 Na at 2.29 Å, 1 Dy at 2.33 Å
O ×1 at 0.7109 0.2885 0.1959; neighbours 2 Fe at 1.71–2.17 Å, 1 Dy at 2.34 Å
O ×1 at 0.7051 0.2857 0.8042; neighbours 2 Fe at 1.69–2.24 Å, 1 Dy at 2.35 Å
O ×1 at 0.2419 0.6794 0.7198; neighbours 1 Fe at 1.69 Å, 1 Na at 2.27 Å, 1 Dy at 2.34 Å
O ×1 at 0.7413 0.7566 0.1942; neighbours 2 Fe at 1.83–1.86 Å, 1 Dy at 2.29 Å
O ×1 at 0.2351 0.2056 0.3022; neighbours 2 Fe at 1.73–1.90 Å, 1 Na at 2.25 Å
O ×1 at 0.2366 0.2160 0.6860; neighbours 2 Fe at 1.74–1.86 Å, 1 Na at 2.26 Å
O ×1 at 0.7407 0.7525 0.7956; neighbours 2 Fe at 1.83–1.86 Å, 1 Dy at 2.30 Å, 1 Na at 3.01 Å
O ×1 at 0.0850 0.4501 0.9966; neighbours 2 Fe at 1.81–1.94 Å, 2 Dy at 2.32–3.17 Å
O ×1 at 0.8956 0.5008 0.4996; neighbours 2 Fe at 1.74–1.86 Å, 2 Na at 2.86–2.97 Å
O ×1 at 0.4215 0.0212 0.9957; neighbours 2 Fe at 1.81–2.01 Å, 1 Dy at 2.37 Å
O ×1 at 0.6331 0.0028 0.4975; neighbours 2 Fe at 1.75–1.90 Å, 1 Na at 2.23 Å
Volume 203.0 Å³ per formula unit, formation energy -24.36 eV per formula unit